# PrNi2A2 (P4/nmm), A = As, Sb and Bi (calculated, from a machine-learned potential, ±1.2 kcal/mol per atom)

compound,a (Å),c (Å),A–Ni distance (Å),formation energy from the elements (kcal/mol)
PrNi2As2,4.188,9.363,2.36,-111
PrNi2Sb2,4.438,9.891,2.49,-90
PrNi2Bi2,4.596,9.977,2.51,-55

---

# PrNi2R2 (I4/mmm), R = P, As and Sb (±0.05 eV per atom)

| compound | a (Å) | c (Å) | R–Ni distance (Å) | formation energy from the elements (eV per formula unit) |
| --- | --- | --- | --- | --- |
| PrNi2P2 | 3.944 | 9.433 | 2.29 | -5.43 |
| PrNi2As2 | 4.075 | 9.899 | 2.35 | -4.71 |
| PrNi2Sb2 | 4.323 | 10.564 | 2.48 | -3.70 |

---

# Pt5AP (P4/mmm), A = Al, Ga and In (±1.2 kcal/mol per atom)

compound,a (Å),c (Å),energy of formation (kcal/mol)
Pt5AlP,3.883,6.805,-94
Pt5GaP,3.883,6.851,-72
Pt5InP,3.930,6.966,-72